Numbers of Se neighbours of P, 106 sites with Se alone (calculated, from a machine-learned potential)

- 3: share 15%
- 4: share 85%